Polymorphs of Rb5Co2O4 (calculated, ±7 meV/atom)

A) P-1, 248.4 Å³ per formula unit, relative energy 0 meV/atom; a = 6.929 Å, b = 9.172 Å, c = 9.515 Å, α = 61.6 °, β = 89.5 °, γ = 71.5 °
   Rb: 4 to 5 O at 2.78–3.57 Å
   Co: 2 to 3 O at 1.76–1.99 Å
   O: 1 to 2 Co at 1.76–1.99 Å, 4 to 7 Rb at 2.78–3.57 Å
B) P1, 262.5 Å³ per formula unit, relative energy 82 meV/atom; a = 6.565 Å, b = 6.965 Å, c = 12.061 Å, α = 99.7 °, β = 103.6 °, γ = 94.1 °
   Rb: 3 to 6 O at 2.61–3.75 Å
   Co: 2 to 3 O at 1.75–2.06 Å
   O: 1 to 2 Co at 1.75–2.06 Å, 4 to 6 Rb at 2.61–3.75 Å


Polymorphs of Rb6MgFe2O6 (±10 kJ/mol)

a) P1, 326.6 Å³ per formula unit, relative energy 52.1 kJ/mol; a = 6.149 Å, b = 7.168 Å, c = 7.970 Å, α = 99.5 °, β = 102.8 °, γ = 102.2 °
   Rb: 4 to 6 O at 2.69–3.61 Å
   Mg: 3 O at 1.91–1.93 Å
   Fe: 4 O at 1.85–2.15 Å
   O: 0 to 1 Mg at 1.91–1.93 Å, 1 to 2 Fe at 1.85–2.15 Å, 4 to 6 Rb at 2.69–3.61 Å
b) P1, 319.8 Å³ per formula unit, relative energy 0.0 kJ/mol; a = 6.071 Å, b = 7.101 Å, c = 8.145 Å, α = 113.6 °, β = 93.0 °, γ = 94.1 °
   Rb: 4 to 5 O at 2.73–3.46 Å
   Mg: 4 O at 1.92–2.05 Å
   Fe: 3 O at 1.84–1.96 Å
   O: 0 to 2 Fe at 1.84–1.96 Å, 3 to 6 Rb at 2.73–3.46 Å, 0 to 1 Mg at 1.92–2.05 Å


Polymorphs of Rb6Nb6H14O27 (±8 kcal/mol)

A) P1, 727.2 Å³ per formula unit, relative energy 0.0 kcal/mol; a = 9.694 Å, b = 10.424 Å, c = 17.036 Å, α = 72.5 °, β = 89.0 °, γ = 63.4 °
   Rb: 7 to 9 O at 2.75–3.69 Å
   Nb: 6 O at 1.76–2.47 Å
   H: 1 O at 0.97–0.99 Å
   O: 0 to 6 Nb at 1.76–2.47 Å, 0 to 4 Rb at 2.75–3.69 Å, 0 to 2 H at 0.97–0.99 Å

B) P1, 734.6 Å³ per formula unit, relative energy 9.4 kcal/mol; a = 9.731 Å, b = 10.564 Å, c = 17.057 Å, α = 72.3 °, β = 75.1 °, γ = 62.6 °
   Rb: 7 to 10 O at 2.76–3.71 Å
   Nb: 6 to 7 O at 1.77–2.67 Å
   H: 1 O at 0.97–1.00 Å
   O: 0 to 6 Nb at 1.77–2.67 Å, 0 to 4 Rb at 2.76–3.71 Å, 0 to 2 H at 0.97–1.00 Å